# Crystal structures (computed, ±3 kJ/mol per atom)

### Ba2Ni3F10
Space group C2/m (No. 12), 60 atoms in the conventional cell
Cell: a = 18.471 Å, b = 5.920 Å, c = 7.757 Å, β = 111.78 °
Ba ×4 at 0.2819 0.5000 0.1850
Ba ×4 at 0.3857 0.5000 0.7793
Ni ×4 at 0.5000 0.2535 0.5000
Ni ×4 at 0.1778 0.5000 0.5187
Ni ×4 at 0.0744 0.5000 0.9599
F ×4 at 0.2500 0.2500 0.5000
F ×4 at 0.0000 0.2736 0.0000
F ×4 at 0.2371 0.5000 0.7850
F ×4 at 0.4831 0.5000 0.3163
F ×4 at 0.1330 0.5000 0.2434
F ×8 at 0.1119 0.7587 0.5288
F ×8 at 0.3507 0.7608 0.0256
F ×4 at 0.4796 0.0000 0.3159
Volume 196.9 Å³ per formula unit, formation energy −4437 kJ/mol

### BaNiF6
Space group R-3m (No. 166), 24 atoms in the conventional cell
Cell: a = 7.269 Å, c = 6.927 Å
Ba ×3 at 0.0000 0.0000 0.5000
Ni ×3 at 0.3333 0.6667 0.6667
F ×18 at 0.2205 0.4409 0.5141
Volume 105.7 Å³ per formula unit, formation energy −2004 kJ/mol
Same arrangement of atoms: PrAlH6, LaAlH6, KAuF6, PbPtF6

### Ba2NiF6
Space group I4/mmm (No. 139), 18 atoms in the conventional cell
Cell: a = 4.046 Å, c = 16.091 Å
Ba ×4 at 0.5000 0.5000 0.3497
Ni ×2 at 0.5000 0.5000 0.0000
F ×4 at 0.5000 0.5000 0.1200
F ×4 at 0.0000 0.5000 0.0000
F ×4 at 0.5000 0.0000 0.2500
Volume 131.7 Å³ per formula unit, formation energy −3091 kJ/mol
Same arrangement of atoms: Ba2ZnF6, Ba2CoF6

### Ba2Ni2YF11
Space group P3_2 (No. 145), 48 atoms in the conventional cell
Cell: a = 7.693 Å, c = 13.211 Å
Ba ×3 at 0.2215 0.5116 0.6646
Ba ×3 at 0.8733 0.8743 0.7941
Y ×3 at 0.7799 0.3355 0.8938
Ni ×3 at 0.2904 0.3321 0.8881
Ni ×3 at 0.4307 0.0585 0.7168
F ×3 at 0.3366 0.4364 0.0291
F ×3 at 0.1545 0.0599 0.9458
F ×3 at 0.7518 0.7441 0.4996
F ×3 at 0.2459 0.6485 0.1790
F ×3 at 0.6354 0.9983 0.1899
F ×3 at 0.9185 0.6986 0.0860
F ×3 at 0.9786 0.3829 0.0138
F ×3 at 0.6839 0.8397 0.0071
F ×3 at 0.6116 0.4949 0.8996
F ×3 at 0.6794 0.3946 0.3873
F ×3 at 0.5018 0.0549 0.8635
Volume 225.7 Å³ per formula unit, formation energy −5385 kJ/mol